Crystal structures of MgCu4Al2Ga2As4O20 (calculated, ±5 kcal/mol)

A) P1, 419.6 Å³ per formula unit, relative energy 23.5 kcal/mol; a = 5.492 Å, b = 7.415 Å, c = 10.566 Å, α = 89.5 °, β = 88.0 °, γ = 77.4 °
   Mg: 4 O at 1.98–2.18 Å
   Al: 4 O at 1.71–1.90 Å
   Ga: 4 O at 1.78–1.89 Å
   Cu: 3 to 5 O at 1.89–2.47 Å
   As: 4 O at 1.64–1.78 Å
   O: 0 to 1 As at 1.64–1.78 Å, 0 to 1 Ga at 1.78–1.89 Å, 0 to 1 Al at 1.71–1.90 Å, 0 to 2 Cu at 1.89–2.47 Å, 0 to 1 Mg at 1.98–2.18 Å
B) P1, 437.6 Å³ per formula unit, relative energy 0.0 kcal/mol; a = 5.594 Å, b = 7.458 Å, c = 10.660 Å, α = 90.0 °, β = 88.4 °, γ = 79.9 °
   Mg: 5 O at 2.06–2.16 Å
   Al: 4 O at 1.72–1.78 Å
   Ga: 4 O at 1.80–1.92 Å
   Cu: 3 to 5 O at 1.83–2.44 Å
   As: 4 O at 1.66–1.72 Å
   O: 0 to 1 As at 1.66–1.72 Å, 0 to 1 Ga at 1.80–1.92 Å, 0 to 1 Al at 1.72–1.78 Å, 0 to 2 Cu at 1.83–2.44 Å, 0 to 1 Mg at 2.06–2.16 Å

* * *

Crystal structures of GaAsO4 (±7 meV/atom)

a) C2, 55.7 Å³ per formula unit, energy above the lowest 27 meV/atom; a = 16.585 Å, b = 8.134 Å, c = 8.736 Å, β = 121.7 °
   Ga: 6 O at 1.87–2.12 Å
   As: 6 O at 1.75–1.89 Å, 0 to 2 As at 2.84 Å
   O: 1 to 2 As at 1.75–1.89 Å, 1 to 2 Ga at 1.87–2.12 Å

b) P3_121, 81.0 Å³ per formula unit, energy above the lowest 0 meV/atom; a = 4.967 Å, c = 11.369 Å
   Ga: 4 O at 1.82 Å
   As: 4 O at 1.67 Å
   O: 1 As at 1.67 Å, 1 Ga at 1.82 Å

c) C222_1, 86.7 Å³ per formula unit, energy above the lowest 18 meV/atom; a = 6.991 Å, b = 7.014 Å, c = 7.071 Å
   Ga: 4 O at 1.83 Å
   As: 4 O at 1.67 Å
   O: 1 As at 1.67 Å, 1 Ga at 1.83 Å

* * *

Relaxed crystal structure (±0.05 eV/atom)

### GeAs2
Space group Pbam (No. 55), 24 atoms in the conventional cell
Cell: a = 10.197 Å, b = 14.740 Å, c = 3.724 Å
Ge ×4; neighbours 4 As at 2.42–2.45 Å
Ge ×4; neighbours 4 As at 2.45–2.51 Å
As ×4; neighbours 3 Ge at 2.42–2.45 Å
As ×4; neighbours 1 Ge at 2.45 Å, 2 As at 2.50 Å
As ×4; neighbours 2 As at 2.50 Å, 1 Ge at 2.51 Å
As ×4; neighbours 3 Ge at 2.44 Å
Volume 70.0 Å³ per formula unit, formation energy −0.052 eV/atom

* * *

Relaxed crystal structures (±1.2 kcal/mol per atom)

### ZnIn2GeAs4
Space group Fmm2 (No. 42), 32 atoms in the conventional cell
Cell: a = 7.844 Å, b = 10.986 Å, c = 7.862 Å
Zn ×4; neighbours 6 As at 2.68–2.97 Å
In ×8; neighbours 6 As at 2.75–2.81 Å
Ge ×4; neighbours 4 As at 2.45–2.56 Å
As ×8; neighbours 1 Ge at 2.45 Å, 2 Zn at 2.68–2.88 Å, 2 In at 2.75 Å
As ×8; neighbours 1 Ge at 2.56 Å, 4 In at 2.76–2.81 Å, 1 Zn at 2.97 Å
Volume 169.4 Å³ per formula unit, formation energy 3 kcal/mol

### K2GeAs2
Space group Ibam (No. 72), 20 atoms in the conventional cell
Cell: a = 6.942 Å, b = 13.213 Å, c = 6.524 Å
K ×8; neighbours 6 As at 3.35–3.58 Å, 2 Ge at 3.41 Å, 9 K at 3.98–4.99 Å
Ge ×4; neighbours 4 As at 2.45 Å, 4 K at 3.41 Å
As ×8; neighbours 2 Ge at 2.45 Å, 6 K at 3.35–3.58 Å
Volume 149.6 Å³ per formula unit, formation energy -54 kcal/mol

### KNa4GeAs3
Space group Pnma (No. 62), 36 atoms in the conventional cell
Cell: a = 15.058 Å, b = 4.727 Å, c = 13.071 Å
K ×4; neighbours 5 As at 3.35–3.42 Å, 8 Na at 3.66–4.23 Å, 4 K at 4.13–4.73 Å
Na ×4; neighbours 5 As at 2.96–3.26 Å, 2 Ge at 3.21 Å, 7 Na at 3.44–3.81 Å, 1 K at 3.98 Å
Na ×4; neighbours 4 As at 2.92–3.02 Å, 6 Na at 3.44–3.56 Å, 2 K at 3.66 Å
Na ×4; neighbours 5 As at 2.95–3.42 Å, 2 Ge at 3.19 Å, 6 Na at 3.54–3.92 Å, 2 K at 4.01–4.17 Å
Na ×4; neighbours 5 As at 3.07–3.31 Å, 2 Ge at 3.27 Å, 5 Na at 3.56–3.92 Å, 3 K at 3.88–4.23 Å
Ge ×4; neighbours 3 As at 2.33–2.35 Å, 6 Na at 3.19–3.27 Å
As ×4; neighbours 1 Ge at 2.33 Å, 5 Na at 2.98–3.42 Å, 3 K at 3.36–3.42 Å
As ×4; neighbours 1 Ge at 2.35 Å, 8 Na at 2.92–3.31 Å
As ×4; neighbours 1 Ge at 2.35 Å, 6 Na at 3.02–3.26 Å, 2 K at 3.35 Å
Volume 232.6 Å³ per formula unit, formation energy -103 kcal/mol

### K2Zn3GeAs4
Space group C222 (No. 21), 20 atoms in the conventional cell
Cell: a = 5.751 Å, b = 14.135 Å, c = 5.743 Å
K ×4; neighbours 8 As at 3.45–3.55 Å, 4 K at 4.05–4.08 Å
Zn ×2; neighbours 4 As at 2.61 Å, 4 Zn at 2.87 Å
Zn ×2; neighbours 4 As at 2.55 Å, 2 Zn at 2.87 Å, 2 Ge at 2.88 Å
Zn ×2; neighbours 4 As at 2.55 Å, 2 Ge at 2.87 Å, 2 Zn at 2.88 Å
Ge ×2; neighbours 4 As at 2.49 Å, 4 Zn at 2.87 Å
As ×8; neighbours 1 Ge at 2.49 Å, 3 Zn at 2.55–2.61 Å, 4 K at 3.45–3.55 Å
Volume 233.4 Å³ per formula unit, formation energy -90 kcal/mol

### Li5GeAs3
Space group Cc (No. 9), 36 atoms in the conventional cell
Cell: a = 13.323 Å, b = 6.107 Å, c = 8.818 Å, β = 109.05 °
Li ×4; neighbours 4 As at 2.57–2.68 Å, 1 Ge at 2.86 Å, 5 Li at 2.97–3.13 Å
Li ×4; neighbours 4 As at 2.60–2.69 Å, 1 Ge at 2.89 Å, 4 Li at 2.93–3.13 Å
Li ×4; neighbours 4 As at 2.59–2.79 Å, 5 Li at 3.00–3.18 Å
Li ×4; neighbours 4 As at 2.62–2.70 Å, 5 Li at 3.01–3.18 Å
Li ×4; neighbours 4 As at 2.62–2.69 Å, 1 Ge at 2.84 Å, 5 Li at 2.93–3.10 Å
Ge ×4; neighbours 3 As at 2.34 Å, 3 Li at 2.84–2.89 Å
As ×4; neighbours 1 Ge at 2.34 Å, 7 Li at 2.57–2.79 Å
As ×4; neighbours 1 Ge at 2.35 Å, 7 Li at 2.62–2.73 Å
As ×4; neighbours 1 Ge at 2.34 Å, 6 Li at 2.59–2.66 Å
Volume 169.5 Å³ per formula unit, formation energy -125 kcal/mol

### MnGeAs2
Space group I-42d (No. 122), 16 atoms in the conventional cell
Cell: a = 5.847 Å, c = 11.075 Å
Mn ×4; neighbours 4 As at 2.55 Å
Ge ×4; neighbours 4 As at 2.43 Å
As ×8; neighbours 2 Ge at 2.43 Å, 2 Mn at 2.55 Å
Volume 94.7 Å³ per formula unit, formation energy -14 kcal/mol
Same arrangement of atoms: LiMnN2, ZnCdTe2, ZnSnP2, AgInS2

### MoGeAs
Space group C2/m (No. 12), 12 atoms in the conventional cell
Cell: a = 9.183 Å, b = 3.270 Å, c = 7.633 Å, β = 119.83 °
Ge ×4; neighbours 5 Mo at 2.67–2.69 Å, 2 Ge at 2.84 Å
Mo ×4; neighbours 3 As at 2.54–2.60 Å, 5 Ge at 2.67–2.69 Å, 3 Mo at 2.97–3.27 Å
As ×4; neighbours 3 As at 2.42–2.80 Å, 3 Mo at 2.54–2.60 Å
Volume 49.7 Å³ per formula unit, formation energy -15 kcal/mol

### NaGe6As6
Space group C2/m (No. 12), 26 atoms in the conventional cell
Cell: a = 21.838 Å, b = 3.788 Å, c = 7.271 Å, β = 93.70 °
Na ×2; neighbours 6 As at 3.07–3.15 Å, 2 Ge at 3.57 Å, 2 Na at 3.79 Å
Ge ×4; neighbours 1 Ge at 2.43 Å, 3 As at 2.46 Å, 1 Na at 3.57 Å
Ge ×4; neighbours 3 As at 2.46–2.48 Å, 1 Ge at 2.52 Å
Ge ×4; neighbours 3 As at 2.45–2.48 Å, 1 Ge at 2.52 Å
As ×4; neighbours 3 Ge at 2.47 Å, 1 Na at 3.15 Å
As ×4; neighbours 3 Ge at 2.46–2.48 Å
As ×4; neighbours 3 Ge at 2.45 Å, 2 Na at 3.07 Å
Volume 300.1 Å³ per formula unit, formation energy -27 kcal/mol